CaMn4S8 polymorphs (computed, ±8 kJ/mol)

a) R-3m, 266.9 Å³ per formula unit, energy above the lowest 60.8 kJ/mol; a = 7.128 Å, c = 18.201 Å
   Ca (0.000, 0.000, 0.000): 6 S at 2.64 Å
   Mn (0.333, 0.667, 0.167): 6 S at 2.50 Å
   Mn (0.000, 0.500, 0.000): 6 S at 2.39–2.42 Å
   S (0.484, 0.968, 0.258): 3 Mn at 2.39–2.50 Å, 1 Ca at 2.64 Å
   S (0.667, 0.333, 0.070): 3 Mn at 2.42 Å

b) R-3m, 273.9 Å³ per formula unit, energy above the lowest 0.0 kJ/mol; a = 6.889 Å, c = 19.996 Å
   Ca (0.000, 0.000, 0.500): 6 S at 2.77 Å
   Mn (0.833, 0.167, 0.667): 6 S at 2.37 Å
   Mn (0.667, 0.333, 0.333): 6 S at 2.45 Å
   S (0.161, 0.839, 0.600): 3 Mn at 2.37–2.45 Å, 1 Ca at 2.77 Å
   S (0.667, 0.333, 0.601): 3 Mn at 2.38 Å